Mixtures of solids and their lowest-energy products at 0 K (computed, machine-learned potential)

3 PdO + 3 Eu ⟶ Eu2O3 + EuPd3   -1574 ± 17 kJ/mol
FeCl2 + Pt: no products of lower energy found
4 Tb2Se3 + 6 PuSe2 ⟶ 3 Pu2Se3 + Tb8Se15   -21 ± 110 kJ/mol
MnCl2 + Tc: no products of lower energy found
2 AsI3 + 3 Ba ⟶ 2 As + 3 BaI2   -1688 ± 20 kJ/mol
LiF + Au: no products of lower energy found
IrBr3 + Gd ⟶ Ir + GdBr3   -668 ± 10 kJ/mol
2 PdSe2 + 6 GeSe ⟶ Pd2Ge + 5 GeSe2   -176 ± 50 kJ/mol
TbCl3 + PaCl5: no products of lower energy found
3 SmI3 + Lu ⟶ LuI3 + 3 SmI2   -399 ± 20 kJ/mol

---

Dy2O3 + Mn: no products of lower energy found
NdCl3 + Ir: no products of lower energy found
PbF2 + CeF3: no products of lower energy found
3 ReF7 + Rh = 3 ReF6 + RhF3   -339 ± 50 kJ/mol
Sc2Se3 + Al2Se3: no products of lower energy found
Ca3N2 + AcN: no products of lower energy found
CrI3 + 3 Rb = Cr + 3 RbI   -774 ± 13 kJ/mol
La2Se3 + CaSe: no products of lower energy found
HgI2 + Co: no products of lower energy found
HoN + NdN: no products of lower energy found

---

BeF2 + InF3: no products of lower energy found
TcS2 + EuS: no products of lower energy found
GeCl4 + W: no products of lower energy found
In2S3 + Tm2S3: no products of lower energy found
ZnTe + Y2Te3: no products of lower energy found
3 Er2O3 + 5 Ga2O3 ⟶ 2 Er3Ga5O12   -298 ± 60 kJ/mol